Relaxed crystal structure (computed, ±1.2 kcal/mol per atom)

### TaCo
Space group R-3m (No. 166), 78 atoms in the conventional cell
Cell: a = 4.898 Å, c = 52.283 Å
Ta ×6 at 0.0000 0.0000 0.8268; neighbours 7 Ta at 2.74–2.91 Å, 9 Co at 2.77–2.99 Å
Ta ×6 at 0.3333 0.6667 0.9951; neighbours 12 Co at 2.65–2.99 Å, 4 Ta at 2.75–2.87 Å
Ta ×6 at 0.0000 0.0000 0.7743; neighbours 11 Ta at 2.62–4.19 Å, 6 Co at 2.66 Å
Ta ×6 at 0.3333 0.6667 0.9425; neighbours 8 Ta at 2.62–3.13 Å, 6 Co at 2.66 Å
Ta ×6 at 0.6667 0.3333 0.7497; neighbours 6 Co at 2.73–2.77 Å, 9 Ta at 2.83–3.13 Å
Ta ×6 at 0.0000 0.0000 0.9178; neighbours 6 Co at 2.72 Å, 9 Ta at 2.83–3.12 Å
Ta ×3 at 0.6667 0.3333 0.8333; neighbours 6 Co at 2.52 Å, 12 Ta at 2.85–4.19 Å
Co ×18 at 0.4986 0.9971 0.7044; neighbours 5 Co at 2.42–2.47 Å, 7 Ta at 2.65–2.99 Å
Co ×18 at 0.8371 0.6741 0.8727; neighbours 4 Co at 2.39–2.50 Å, 8 Ta at 2.52–2.99 Å
Co ×3 at 0.3333 0.6667 0.6667; neighbours 6 Co at 2.42 Å, 6 Ta at 2.84 Å
Volume 27.9 Å³ per formula unit, formation energy -12 kcal/mol
Same arrangement of atoms: TaNi

* * *

Relaxed crystal structure (±3 kJ/mol per atom)

KZr12Te16
Space group P-1 (No. 2), 29 atoms in the conventional cell
Cell: a = 7.862 Å, b = 10.983 Å, c = 11.665 Å, α = 61.92 °, β = 70.31 °, γ = 90.00 °
K ×1 at 0.5000 0.0000 0.0000
Zr ×2 at 0.8774 0.8748 0.4914
Zr ×2 at 0.3805 0.8755 0.4918
Zr ×2 at 0.6878 0.6330 0.8756
Zr ×2 at 0.1867 0.6334 0.8747
Zr ×2 at 0.8100 0.4917 0.6326
Zr ×2 at 0.3063 0.4916 0.6338
Te ×2 at 0.2686 0.9453 0.7128
Te ×2 at 0.7702 0.9456 0.7113
Te ×2 at 0.1518 0.3421 0.9455
Te ×2 at 0.6535 0.3429 0.9454
Te ×2 at 0.4545 0.7113 0.3432
Te ×2 at 0.9538 0.7128 0.3417
Te ×2 at 0.0416 0.6676 0.6661
Te ×2 at 0.5414 0.6657 0.6672
Volume 821.2 Å³ per formula unit, formation energy -3121 kJ/mol